Polymorphs of LiTiPO5 (computed, ±7 meV/atom)

a) Pnma, 84.2 Å³ per formula unit, relative energy 0 meV/atom; a = 7.367 Å, b = 6.360 Å, c = 7.190 Å
   Li: 6 O at 2.03–2.20 Å
   Ti: 6 O at 1.70–2.24 Å
   P: 4 O at 1.53 Å
   O: 0 to 1 P at 1.53 Å, 1 to 2 Ti at 1.70–2.24 Å, 0 to 2 Li at 2.03–2.20 Å

b) P-1, 85.8 Å³ per formula unit, relative energy 13 meV/atom; a = 6.845 Å, b = 7.186 Å, c = 7.854 Å, α = 90.6 °, β = 91.6 °, γ = 117.2 °
   Li: 5 O at 1.93–2.48 Å
   Ti: 6 O at 1.70–2.14 Å
   P: 4 O at 1.52–1.55 Å
   O: 0 to 1 P at 1.52–1.55 Å, 1 to 2 Ti at 1.70–2.14 Å, 0 to 2 Li at 1.93–2.48 Å

QTiP2O8, Q = Mn, Fe, Co and Ni, space group P2_1/m (No. 11) (±0.03 eV per atom)

| compound | a (Å) | b (Å) | c (Å) | β (°) | Q–O distance (Å) | formation energy from the elements (eV per formula unit) |
| --- | --- | --- | --- | --- | --- | --- |
| MnTiP2O8 | 4.889 | 5.876 | 9.944 | 90.5 | 2.04 | -32.19 |
| FeTiP2O8 | 4.865 | 5.843 | 9.797 | 90.1 | 1.96 | -30.73 |
| CoTiP2O8 | 4.819 | 5.799 | 9.792 | 90.7 | 1.96 | -30.26 |
| NiTiP2O8 | 4.775 | 5.748 | 9.768 | 91.0 | 1.94 | -30.10 |

Crystal structure (±0.7 kcal/mol per atom)

### Mg3Ti4P6O24
Space group P-1 (No. 2), 37 atoms in the conventional cell
Cell: a = 6.392 Å, b = 7.956 Å, c = 9.293 Å, α = 104.81 °, β = 109.56 °, γ = 100.61 °
Mg ×2 at 0.7795 0.3110 0.2842; neighbours 5 O at 1.98–2.11 Å
Mg ×1 at 0.5000 0.5000 0.0000; neighbours 6 O at 2.04–2.21 Å
Ti ×2 at 0.4443 0.7771 0.4748; neighbours 6 O at 1.92–2.13 Å
Ti ×2 at 0.8981 0.9608 0.1263; neighbours 6 O at 1.87–2.15 Å
P ×2 at 0.4185 0.9147 0.1673; neighbours 4 O at 1.49–1.56 Å
P ×2 at 0.8893 0.7217 0.3697; neighbours 4 O at 1.50–1.55 Å
P ×2 at 0.2676 0.3545 0.2253; neighbours 4 O at 1.51–1.55 Å
O ×2 at 0.2892 0.5538 0.2942; neighbours 1 P at 1.51 Å, 1 Ti at 1.92 Å
O ×2 at 0.4432 0.9614 0.3467; neighbours 1 P at 1.56 Å, 2 Ti at 2.11 Å
O ×2 at 0.8032 0.0356 0.9198; neighbours 1 P at 1.56 Å, 2 Ti at 2.08 Å
O ×2 at 0.9548 0.8604 0.2917; neighbours 1 P at 1.54 Å, 1 Ti at 1.87 Å
O ×2 at 0.5193 0.6874 0.6668; neighbours 1 P at 1.55 Å, 1 Ti at 2.03 Å, 1 Mg at 2.11 Å
O ×2 at 0.7363 0.6926 0.9469; neighbours 1 P at 1.54 Å, 1 Ti at 2.15 Å, 1 Mg at 2.21 Å
O ×2 at 0.4046 0.7230 0.0873; neighbours 1 P at 1.49 Å, 1 Mg at 2.04 Å
O ×2 at 0.6287 0.0452 0.1661; neighbours 1 P at 1.54 Å, 1 Mg at 1.99 Å, 1 Ti at 2.07 Å
O ×2 at 0.7450 0.7773 0.4611; neighbours 1 P at 1.50 Å, 1 Ti at 1.97 Å
O ×2 at 0.0437 0.2422 0.2265; neighbours 1 P at 1.55 Å, 1 Mg at 2.06 Å, 1 Ti at 2.08 Å
O ×2 at 0.1177 0.7145 0.4932; neighbours 1 P at 1.55 Å, 1 Mg at 2.03 Å, 1 Ti at 2.13 Å
O ×2 at 0.7625 0.5361 0.2335; neighbours 1 P at 1.54 Å, 2 Mg at 1.98–2.16 Å
Volume 411.3 Å³ per formula unit, formation energy -2489 kcal/mol